# Crystal structures (calculated, ±0.05 eV per atom)

### K3W2Cl9
Space group P6_3/m (No. 176), 28 atoms in the conventional cell
Cell: a = 7.131 Å, c = 15.914 Å
K ×2 at 0.0000 0.0000 0.7500; neighbours 12 Cl at 3.14–3.99 Å
K ×4 at 0.6667 0.3333 0.0720; neighbours 12 Cl at 3.19–3.97 Å
W ×4 at 0.6667 0.3333 0.8248; neighbours 1 W at 2.38 Å, 6 Cl at 2.40–2.50 Å
Cl ×12 at 0.3481 0.2287 0.5927; neighbours 1 W at 2.40 Å, 4 K at 3.19–3.97 Å
Cl ×6 at 0.4320 0.9835 0.7500; neighbours 2 W at 2.50 Å, 4 K at 3.14–3.99 Å
Volume 350.4 Å³ per formula unit, formation energy -21.56 eV per formula unit

### Ni3H6SO3
Space group P1 (No. 1), 13 atoms in the conventional cell
Cell: a = 5.754 Å, b = 5.772 Å, c = 6.039 Å, α = 61.91 °, β = 74.80 °, γ = 61.89 °
Ni ×1 at 0.3645 0.9743 0.1742; neighbours 3 O at 1.87–1.94 Å, 1 S at 2.53 Å
Ni ×1 at 0.0722 0.6474 0.2135; neighbours 3 O at 1.87–1.94 Å, 1 S at 2.45 Å
Ni ×1 at 0.2086 0.6067 0.7453; neighbours 2 O at 1.78–1.81 Å, 1 S at 2.42 Å
H ×1 at 0.7032 0.6202 0.8128
H ×1 at 0.9404 0.1869 0.7888; neighbours 1 S at 1.34 Å
H ×1 at 0.6570 0.3131 0.4295
H ×1 at 0.6883 0.9706 0.3625; neighbours 1 O at 0.96 Å
H ×1 at 0.7980 0.2125 0.4208
H ×1 at 0.7397 0.5307 0.9467
S ×1 at 0.1904 0.9904 0.8218; neighbours 1 H at 1.34 Å, 3 Ni at 2.42–2.53 Å
O ×1 at 0.1998 0.7377 0.4142; neighbours 3 Ni at 1.78–1.92 Å
O ×1 at 0.2455 0.3727 0.0767; neighbours 3 Ni at 1.81–1.89 Å
O ×1 at 0.7021 0.8366 0.3028; neighbours 1 H at 0.96 Å, 2 Ni at 1.94 Å
Volume 155.9 Å³ per formula unit, formation energy -5.53 eV per formula unit

### CeOs4P12
Space group Im-3 (No. 204), 34 atoms in the conventional cell
Cell: a = 8.059 Å
Ce ×2 at 0.5000 0.5000 0.5000; neighbours 12 P at 3.10 Å, 8 Os at 3.49 Å
P ×24 at 0.3571 0.5000 0.1433; neighbours 2 P at 2.30 Å, 2 Os at 2.35 Å, 1 Ce at 3.10 Å
Os ×8 at 0.2500 0.2500 0.2500; neighbours 6 P at 2.35 Å, 2 Ce at 3.49 Å
Volume 261.7 Å³ per formula unit, formation energy -11.49 eV per formula unit

### Rb3Cr20Se32
Space group P-1 (No. 2), 55 atoms in the conventional cell
Cell: a = 10.830 Å, b = 11.424 Å, c = 11.546 Å, α = 69.02 °, β = 81.70 °, γ = 62.43 °
Rb ×2 at 0.7753 0.7248 0.2751; neighbours 10 Se at 3.35–3.86 Å
Rb ×1 at 0.5000 0.0000 0.0000; neighbours 10 Se at 3.49–3.68 Å
Cr ×2 at 0.2064 0.6116 0.8720; neighbours 6 Se at 2.47–2.62 Å
Cr ×2 at 0.9569 0.8625 0.6230; neighbours 6 Se at 2.46–2.61 Å
Cr ×2 at 0.7075 0.1099 0.3731; neighbours 6 Se at 2.47–2.62 Å
Cr ×2 at 0.4570 0.3593 0.1219; neighbours 6 Se at 2.48–2.63 Å
Cr ×2 at 0.6249 0.8751 0.6254; neighbours 6 Se at 2.50–2.52 Å
Cr ×2 at 0.1252 0.3747 0.1248; neighbours 6 Se at 2.50–2.52 Å
Cr ×2 at 0.5875 0.3211 0.5136; neighbours 6 Se at 2.47–2.60 Å
Cr ×2 at 0.3386 0.5703 0.2640; neighbours 6 Se at 2.48–2.59 Å
Cr ×2 at 0.0891 0.8204 0.0142; neighbours 6 Se at 2.48–2.59 Å
Cr ×2 at 0.8375 0.0706 0.7643; neighbours 6 Se at 2.47–2.60 Å
Se ×2 at 0.6592 0.4999 0.5067; neighbours 3 Cr at 2.47 Å, 1 Rb at 3.53 Å
Se ×2 at 0.4102 0.7505 0.2561; neighbours 3 Cr at 2.48 Å, 2 Rb at 3.68–3.86 Å
Se ×2 at 0.1589 0.0018 0.0053; neighbours 3 Cr at 2.48 Å, 2 Rb at 3.68–3.86 Å
Se ×2 at 0.9075 0.2508 0.7559; neighbours 3 Cr at 2.47 Å, 1 Rb at 3.53 Å
Se ×2 at 0.9316 0.3929 0.2772; neighbours 3 Cr at 2.46–2.52 Å, 1 Rb at 3.35 Å
Se ×2 at 0.6807 0.6459 0.0283; neighbours 3 Cr at 2.47–2.52 Å, 2 Rb at 3.49–3.68 Å
Se ×2 at 0.4285 0.8983 0.7762; neighbours 3 Cr at 2.48–2.52 Å, 2 Rb at 3.49–3.68 Å
Se ×2 at 0.1787 0.1461 0.5243; neighbours 3 Cr at 2.46–2.52 Å, 1 Rb at 3.35 Å
Se ×2 at 0.7359 0.6151 0.7269; neighbours 4 Cr at 2.50–2.56 Å
Se ×2 at 0.4869 0.8647 0.4765; neighbours 4 Cr at 2.50–2.56 Å, 1 Rb at 3.70 Å
Se ×2 at 0.2371 0.1145 0.2257; neighbours 4 Cr at 2.50–2.55 Å, 1 Rb at 3.67 Å
Se ×2 at 0.9864 0.3648 0.9760; neighbours 4 Cr at 2.50–2.56 Å, 1 Rb at 3.69 Å
Se ×2 at 0.4046 0.6167 0.7260; neighbours 5 Cr at 2.54–2.62 Å
Se ×2 at 0.1548 0.8652 0.4757; neighbours 5 Cr at 2.54–2.62 Å
Se ×2 at 0.9045 0.1149 0.2253; neighbours 5 Cr at 2.54–2.62 Å
Se ×2 at 0.6543 0.3667 0.9751; neighbours 5 Cr at 2.54–2.63 Å
Volume 1181.9 Å³ per formula unit, formation energy -45.12 eV per formula unit

---

# Crystal structures (±0.05 eV/atom)

TiOsSi
Space group Cm (No. 8), 36 atoms in the conventional cell
Cell: a = 12.862 Å, b = 7.059 Å, c = 6.483 Å, β = 120.03 °
Ti ×2 at 0.9511 0.0000 0.4003
Ti ×2 at 0.0580 0.0000 0.0197
Ti ×2 at 0.0269 0.5000 0.0040
Ti ×2 at 0.9692 0.5000 0.4492
Ti ×2 at 0.2443 0.5000 0.5821
Ti ×2 at 0.7541 0.5000 0.5872
Si ×2 at 0.2144 0.5000 0.9433
Si ×2 at 0.7770 0.5000 0.0370
Si ×4 at 0.9175 0.2402 0.6717
Si ×4 at 0.0834 0.7547 0.3379
Os ×4 at 0.7505 0.2253 0.2553
Os ×4 at 0.1238 0.2123 0.7483
Os ×4 at 0.8772 0.7829 0.0043
Volume 42.5 Å³ per formula unit, formation energy −0.747 eV/atom

TiPtZn2
Space group Fm-3m (No. 225), 16 atoms in the conventional cell
Cell: a = 6.125 Å
Ti ×4 at 0.5000 0.0000 0.5000
Zn ×8 at 0.7500 0.7500 0.7500
Pt ×4 at 0.5000 0.0000 0.0000
Volume 57.4 Å³ per formula unit, formation energy −0.494 eV/atom

Ho2Ge2O7
Space group Fd-3m (No. 227), 88 atoms in the conventional cell, origin choice 2
Cell: a = 9.858 Å
Ho ×16 at 0.0000 0.7500 0.2500
Ge ×16 at 0.2500 0.5000 0.7500
O ×8 at 0.6250 0.1250 0.1250
O ×48 at 0.1733 0.8750 0.3750
Volume 119.7 Å³ per formula unit, formation energy −2.983 eV/atom

CuH4O2F2
Space group Cm (No. 8), 18 atoms in the conventional cell
Cell: a = 6.560 Å, b = 7.378 Å, c = 3.258 Å, β = 108.35 °
Cu ×2 at 0.9995 0.0000 0.0011
H ×4 at 0.6067 0.1619 0.2015
H ×4 at 0.3925 0.8380 0.8002
O ×4 at 0.5023 0.7612 0.9950
F ×2 at 0.2256 0.0000 0.5383
F ×2 at 0.7739 0.0000 0.4632
Volume 74.8 Å³ per formula unit, formation energy −1.390 eV/atom

MgMn8O13F3
Space group P1 (No. 1), 25 atoms in the conventional cell
Cell: a = 5.565 Å, b = 6.611 Å, c = 6.966 Å, α = 93.55 °, β = 95.95 °, γ = 90.90 °
Mg ×1 at 0.9293 0.6241 0.9032
Mn ×1 at 0.6486 0.3620 0.1216
Mn ×1 at 0.3197 0.1332 0.3858
Mn ×1 at 0.8247 0.9023 0.1603
Mn ×1 at 0.8753 0.3688 0.6179
Mn ×1 at 0.1513 0.1298 0.8945
Mn ×1 at 0.1295 0.6393 0.3950
Mn ×1 at 0.4145 0.6039 0.8541
Mn ×1 at 0.6376 0.8835 0.6409
O ×1 at 0.8820 0.1568 0.0869
O ×1 at 0.3807 0.1648 0.1134
O ×1 at 0.4201 0.5645 0.1083
O ×1 at 0.4014 0.0723 0.6486
O ×1 at 0.0902 0.3606 0.4383
O ×1 at 0.8968 0.0928 0.6835
O ×1 at 0.8870 0.6075 0.1774
O ×1 at 0.1385 0.4103 0.8157
O ×1 at 0.8757 0.6554 0.6064
O ×1 at 0.1084 0.9113 0.3321
O ×1 at 0.6525 0.4217 0.8297
O ×1 at 0.3970 0.6776 0.5962
O ×1 at 0.6512 0.8189 0.8986
F ×1 at 0.6089 0.3258 0.4239
F ×1 at 0.6099 0.9171 0.3728
F ×1 at 0.1763 0.8260 0.9148
Volume 254.4 Å³ per formula unit, formation energy −2.047 eV/atom

Ba4Bi2O
Space group I4mm (No. 107), 14 atoms in the conventional cell
Cell: a = 5.235 Å, c = 18.639 Å
Ba ×4 at 0.0000 0.5000 0.5026
Ba ×2 at 0.5000 0.5000 0.6665
Ba ×2 at 0.0000 0.0000 0.8228
Bi ×2 at 0.5000 0.5000 0.8636
Bi ×2 at 0.0000 0.0000 0.6382
O ×2 at 0.5000 0.5000 0.5209
Volume 255.4 Å³ per formula unit, formation energy −1.703 eV/atom